Crystal structure (calculated, ±1.2 kcal/mol per atom)

Pr6Fe13Ag
Space group I4/mcm (No. 140), 80 atoms in the conventional cell
Cell: a = 8.069 Å, c = 22.674 Å
Pr ×16 at 0.6619 0.1619 0.1887; neighbours 4 Fe at 2.92–3.29 Å, 2 Ag at 3.33 Å, 10 Pr at 3.43–4.28 Å
Pr ×8 at 0.0000 0.0000 0.1095; neighbours 12 Fe at 3.05–3.25 Å, 1 Ag at 3.19 Å, 5 Pr at 3.52–4.97 Å
Fe ×16 at 0.9331 0.2084 0.0000; neighbours 11 Fe at 2.41–3.53 Å, 2 Pr at 3.05 Å
Fe ×16 at 0.1777 0.6777 0.4396; neighbours 9 Fe at 2.45–2.74 Å, 3 Pr at 2.92–3.17 Å
Fe ×16 at 0.3848 0.1152 0.0967; neighbours 7 Fe at 2.50–2.64 Å, 5 Pr at 3.08–3.29 Å
Fe ×4 at 0.0000 0.5000 0.0000; neighbours 12 Fe at 2.41–2.56 Å
Ag ×4 at 0.5000 0.5000 0.2500; neighbours 10 Pr at 3.19–3.33 Å
Volume 369.0 Å³ per formula unit, formation energy -4 kcal/mol

---

Crystal structures (±3 kJ/mol per atom)

AgFeSe2
Space group I-42d (No. 122), 16 atoms in the conventional cell
Cell: a = 5.886 Å, c = 10.974 Å
Fe ×4 at 0.5000 0.0000 0.2500; neighbours 4 Se at 2.37 Å
Ag ×4 at 0.0000 0.5000 0.2500; neighbours 4 Se at 2.62 Å
Se ×8 at 0.7500 0.2855 0.8750; neighbours 2 Fe at 2.37 Å, 2 Ag at 2.62 Å
Volume 95.0 Å³ per formula unit, formation energy -87 kJ/mol

---

FeAgTe2
Space group P-3m1 (No. 164), 4 atoms in the conventional cell
Cell: a = 4.123 Å, c = 6.186 Å
Fe ×1 at 0.0000 0.0000 0.0000; neighbours 6 Te at 2.75 Å, 2 Ag at 3.09 Å
Ag ×1 at 0.0000 0.0000 0.5000; neighbours 6 Te at 2.93 Å, 2 Fe at 3.09 Å
Te ×2 at 0.6667 0.3333 0.2239; neighbours 3 Fe at 2.75 Å, 3 Ag at 2.93 Å
Volume 91.1 Å³ per formula unit, formation energy 1 kJ/mol